Crystal structures (calculated, machine-learned potential, ±3 kJ/mol per atom)

Li6Nb3P8O29
Space group P1 (No. 1), 92 atoms in the conventional cell
Cell: a = 9.808 Å, b = 9.819 Å, c = 13.844 Å, α = 91.92 °, β = 90.24 °, γ = 119.69 °
Li: neighbours 4 to 5 O at 1.80–2.40 Å
Nb: neighbours 6 O at 1.93–2.14 Å
P: neighbours 4 O at 1.47–1.62 Å
O: neighbours 1 to 2 P at 1.47–1.62 Å, 0 to 3 Li at 1.80–2.40 Å, 0 to 1 Nb at 1.93–2.14 Å
Volume 578.6 Å³ per formula unit, formation energy −11451 kJ/mol

Li2NbP2O8
Space group P2_1/c (No. 14), 26 atoms in the conventional cell
Cell: a = 5.158 Å, b = 7.889 Å, c = 8.934 Å, β = 122.02 °
Li ×4 at 0.0417 0.3812 0.4148; neighbours 5 O at 1.82–2.31 Å
Nb ×2 at 0.0000 0.0000 0.5000; neighbours 6 O at 2.00–2.11 Å
P ×4 at 0.3369 0.3072 0.8035; neighbours 4 O at 1.49–1.56 Å
O ×4 at 0.7845 0.8753 0.2542; neighbours 1 P at 1.55 Å, 1 Nb at 2.11 Å, 1 Li at 2.13 Å
O ×4 at 0.8035 0.9292 0.8459; neighbours 1 P at 1.49 Å, 2 Li at 1.82–1.88 Å
O ×4 at 0.2655 0.3481 0.9477; neighbours 1 P at 1.55 Å, 1 Nb at 2.05 Å, 1 Li at 2.08 Å
O ×4 at 0.3080 0.6867 0.1026; neighbours 1 P at 1.56 Å, 1 Nb at 2.00 Å, 1 Li at 2.31 Å
Volume 154.1 Å³ per formula unit, formation energy −3289 kJ/mol

* * *

Crystal structures (±0.03 eV/atom)

### LiNb2P2O10
Space group Pm (No. 6), 15 atoms in the conventional cell
Cell: a = 4.334 Å, b = 6.430 Å, c = 6.524 Å, β = 94.75 °
Li ×1 at 0.1233 0.0000 0.9544; neighbours 4 O at 1.79–2.03 Å
Nb ×1 at 0.2248 0.5000 0.7348; neighbours 6 O at 1.73–2.61 Å
Nb ×1 at 0.7846 0.0000 0.2713; neighbours 6 O at 1.79–2.56 Å
P ×1 at 0.4894 0.5000 0.2545; neighbours 4 O at 1.50–1.56 Å
P ×1 at 0.5231 0.0000 0.7434; neighbours 4 O at 1.48–1.54 Å
O ×2 at 0.6871 0.3079 0.2695; neighbours 1 P at 1.50 Å, 1 Nb at 2.02 Å
O ×1 at 0.1919 0.0000 0.2446; neighbours 2 Nb at 1.79–2.56 Å, 1 Li at 1.89 Å
O ×1 at 0.8254 0.5000 0.7305; neighbours 2 Nb at 1.73–2.61 Å
O ×1 at 0.7093 0.0000 0.9506; neighbours 1 P at 1.52 Å, 1 Li at 1.79 Å, 1 Nb at 2.09 Å
O ×1 at 0.7339 0.0000 0.5764; neighbours 1 P at 1.48 Å, 1 Nb at 2.02 Å
O ×1 at 0.2781 0.5000 0.4367; neighbours 1 P at 1.56 Å, 1 Nb at 1.98 Å
O ×2 at 0.3025 0.8116 0.7442; neighbours 1 P at 1.54 Å, 1 Nb at 2.03 Å, 1 Li at 2.03 Å
O ×1 at 0.2930 0.5000 0.0439; neighbours 1 P at 1.56 Å, 1 Nb at 2.01 Å
Volume 181.2 Å³ per formula unit, formation energy -2.582 eV/atom

### LiNbP4O12
Space group P2_1/c (No. 14), 72 atoms in the conventional cell
Cell: a = 7.373 Å, b = 8.545 Å, c = 15.709 Å, β = 110.95 °
Li ×4 at 0.5812 0.0913 0.0772; neighbours 3 O at 1.92–2.17 Å
Nb ×4 at 0.1868 0.1610 0.6436; neighbours 7 O at 2.14–2.35 Å
P ×4 at 0.1430 0.7763 0.5730; neighbours 4 O at 1.48–1.61 Å
P ×4 at 0.8439 0.5495 0.2155; neighbours 4 O at 1.47–1.59 Å
P ×4 at 0.7397 0.7391 0.0532; neighbours 4 O at 1.48–1.59 Å
P ×4 at 0.4070 0.5363 0.6896; neighbours 4 O at 1.48–1.59 Å
O ×4 at 0.6238 0.8849 0.0404; neighbours 1 P at 1.48 Å, 2 Li at 1.92–1.93 Å
O ×4 at 0.6982 0.6356 0.1280; neighbours 2 P at 1.59 Å
O ×4 at 0.3056 0.5631 0.7622; neighbours 2 P at 1.59 Å
O ×4 at 0.0787 0.7866 0.4723; neighbours 1 P at 1.48 Å, 1 Nb at 2.19 Å
O ×4 at 0.9250 0.6582 0.2940; neighbours 1 P at 1.49 Å, 1 Nb at 2.15 Å
O ×4 at 0.0358 0.2787 0.3982; neighbours 2 P at 1.59–1.61 Å
O ×4 at 0.2439 0.9098 0.6304; neighbours 1 P at 1.48 Å, 1 Nb at 2.21 Å
O ×4 at 0.0177 0.9555 0.3105; neighbours 1 P at 1.47 Å, 1 Nb at 2.14 Å
O ×4 at 0.2714 0.6237 0.6006; neighbours 2 P at 1.58 Å
O ×4 at 0.4022 0.1151 0.7757; neighbours 1 P at 1.48 Å, 1 Nb at 2.15 Å
O ×4 at 0.4053 0.3697 0.6600; neighbours 1 P at 1.50 Å, 1 Li at 2.17 Å, 1 Nb at 2.35 Å
O ×4 at 0.2915 0.1432 0.5299; neighbours 1 P at 1.49 Å, 1 Nb at 2.19 Å
Volume 231.1 Å³ per formula unit, formation energy -2.414 eV/atom

### LiNbP4O12
Space group C222_1 (No. 20), 144 atoms in the conventional cell
Cell: a = 9.846 Å, b = 11.757 Å, c = 16.712 Å
Li ×8 at 0.6423 0.9533 0.1418; neighbours 3 O at 1.81–1.96 Å
Nb ×8 at 0.2857 0.1977 0.3669; neighbours 7 O at 2.11–2.27 Å
P ×8 at 0.8910 0.3602 0.8404; neighbours 4 O at 1.47–1.59 Å
P ×8 at 0.0503 0.2332 0.5153; neighbours 4 O at 1.48–1.60 Å
P ×4 at 0.0000 0.1395 0.2500; neighbours 4 O at 1.48–1.59 Å
P ×8 at 0.1913 0.0282 0.8097; neighbours 4 O at 1.47–1.60 Å
P ×4 at 0.8510 0.0000 0.0000; neighbours 4 O at 1.49–1.58 Å
O ×8 at 0.0308 0.4087 0.8542; neighbours 1 P at 1.51 Å, 1 Li at 1.96 Å, 1 Nb at 2.21 Å
O ×8 at 0.1486 0.3097 0.7366; neighbours 1 P at 1.47 Å, 1 Nb at 2.27 Å
O ×8 at 0.0903 0.2779 0.9786; neighbours 1 P at 1.48 Å, 1 Nb at 2.25 Å
O ×8 at 0.1342 0.2647 0.5937; neighbours 2 P at 1.59 Å
O ×8 at 0.8667 0.2663 0.0551; neighbours 1 P at 1.48 Å, 1 Nb at 2.15 Å
O ×8 at 0.1050 0.2060 0.2928; neighbours 1 P at 1.48 Å, 1 Nb at 2.17 Å
O ×8 at 0.1488 0.1323 0.8524; neighbours 1 P at 1.48 Å, 1 Nb at 2.11 Å
O ×8 at 0.9539 0.0978 0.9784; neighbours 2 P at 1.58–1.60 Å
O ×8 at 0.2924 0.0404 0.1325; neighbours 2 P at 1.59–1.60 Å
O ×8 at 0.0634 0.0548 0.1863; neighbours 2 P at 1.59 Å
O ×8 at 0.7706 0.0324 0.0723; neighbours 1 P at 1.49 Å, 1 Li at 1.95 Å, 1 Nb at 2.26 Å
O ×8 at 0.7504 0.0376 0.7709; neighbours 1 P at 1.47 Å, 1 Li at 1.81 Å
Volume 241.8 Å³ per formula unit, formation energy -2.403 eV/atom